# Relaxed crystal structures (computed, ±0.03 eV/atom)

Li4CoFe3O8
Space group C2/m (No. 12), 32 atoms in the conventional cell
Cell: a = 10.139 Å, b = 5.795 Å, c = 5.016 Å, β = 109.36 °
Li ×4; neighbours 6 O at 2.04–2.23 Å
Li ×4; neighbours 6 O at 2.10 Å
Fe ×4; neighbours 6 O at 2.01 Å
Fe ×2; neighbours 6 O at 2.02 Å
Co ×2; neighbours 6 O at 1.94 Å
O ×8; neighbours 1 Co at 1.95 Å, 2 Fe at 2.01 Å, 3 Li at 2.04–2.22 Å
O ×4; neighbours 3 Fe at 2.01 Å, 3 Li at 2.05–2.11 Å
O ×4; neighbours 1 Co at 1.94 Å, 2 Fe at 2.01 Å, 3 Li at 2.10–2.23 Å
Volume 139.0 Å³ per formula unit, formation energy −1.897 eV/atom

Li2Co3FeO8
Space group C2/m (No. 12), 28 atoms in the conventional cell
Cell: a = 9.588 Å, b = 5.613 Å, c = 5.730 Å, β = 124.08 °
Li ×2; neighbours 6 O at 2.12 Å
Li ×2; neighbours 6 O at 2.11 Å
Fe ×2; neighbours 6 O at 1.87–1.90 Å
Co ×2; neighbours 6 O at 1.89–1.91 Å
Co ×4; neighbours 6 O at 1.87–1.89 Å
O ×8; neighbours 2 Co at 1.88–1.91 Å, 1 Fe at 1.90 Å, 2 Li at 2.11 Å
O ×4; neighbours 3 Co at 1.87–1.89 Å, 1 Li at 2.11 Å
O ×4; neighbours 1 Fe at 1.87 Å, 2 Co at 1.89 Å, 1 Li at 2.12 Å
Volume 127.7 Å³ per formula unit, formation energy −1.472 eV/atom

Li4Co9FeO20
Space group P1 (No. 1), 34 atoms in the conventional cell
Cell: a = 4.817 Å, b = 7.376 Å, c = 9.685 Å, α = 81.16 °, β = 85.59 °, γ = 70.99 °
Li ×1; neighbours 6 O at 2.02–2.29 Å
Li ×1; neighbours 6 O at 2.03–2.31 Å
Li ×1; neighbours 6 O at 2.04–2.24 Å
Li ×1; neighbours 6 O at 2.04–2.25 Å
Fe ×1; neighbours 6 O at 1.86–1.89 Å
Co ×1; neighbours 6 O at 1.87–1.89 Å
Co ×1; neighbours 6 O at 1.86–1.91 Å
Co ×1; neighbours 6 O at 1.86–1.89 Å
Co ×1; neighbours 6 O at 1.86–1.90 Å
Co ×1; neighbours 6 O at 1.86–1.91 Å
Co ×1; neighbours 6 O at 1.86–1.92 Å
Co ×1; neighbours 6 O at 1.86–1.90 Å
Co ×1; neighbours 6 O at 1.88–1.90 Å
Co ×1; neighbours 6 O at 1.86–1.89 Å
O ×1; neighbours 3 Co at 1.87–1.89 Å, 1 Li at 2.17 Å
O ×1; neighbours 1 Fe at 1.86 Å, 2 Co at 1.88 Å, 1 Li at 2.08 Å
O ×1; neighbours 1 Fe at 1.87 Å, 2 Co at 1.89–1.91 Å, 1 Li at 2.04 Å
O ×1; neighbours 3 Co at 1.87–1.89 Å, 1 Li at 2.12 Å
O ×1; neighbours 3 Co at 1.86–1.89 Å, 1 Li at 2.05 Å
O ×1; neighbours 1 Fe at 1.87 Å, 2 Co at 1.88 Å, 1 Li at 2.05 Å
O ×1; neighbours 3 Co at 1.88–1.90 Å, 2 Li at 2.16–2.31 Å
O ×1; neighbours 2 Co at 1.89–1.91 Å, 1 Fe at 1.89 Å, 2 Li at 2.22–2.29 Å
O ×1; neighbours 3 Co at 1.86–1.89 Å, 1 Li at 2.16 Å
O ×1; neighbours 3 Co at 1.87–1.89 Å, 1 Li at 2.04 Å
O ×1; neighbours 3 Co at 1.86–1.89 Å, 1 Li at 2.16 Å
O ×1; neighbours 3 Co at 1.86–1.89 Å, 1 Li at 2.08 Å
O ×1; neighbours 3 Co at 1.87–1.89 Å, 1 Li at 2.03 Å
O ×1; neighbours 3 Co at 1.86–1.88 Å, 1 Li at 2.03 Å
O ×1; neighbours 3 Co at 1.87–1.89 Å, 2 Li at 2.20–2.25 Å
O ×1; neighbours 3 Co at 1.86–1.89 Å, 1 Li at 2.10 Å
O ×1; neighbours 1 Fe at 1.86 Å, 2 Co at 1.89 Å, 1 Li at 2.11 Å
O ×1; neighbours 3 Co at 1.88–1.90 Å, 2 Li at 2.16–2.24 Å
O ×1; neighbours 3 Co at 1.86–1.89 Å, 1 Li at 2.02 Å
O ×1; neighbours 1 Fe at 1.88 Å, 2 Co at 1.88–1.92 Å, 1 Li at 2.06 Å
Volume 321.3 Å³ per formula unit, formation energy −1.369 eV/atom